## Mixtures of solids and their lowest-energy products at 0 K (computed)

AsBr3 + Dy → As + DyBr3
Formation energies (eV): AsBr3 -1.93; Dy 0.00; As 0.00; DyBr3 -8.15.
ΔE = 1×(0.00) + 1×(-8.15) − 1×(-1.93) − 1×(0.00) = -6.22 ± 0.1 eV

CdO + Np2O5: no products of lower energy found

HfO2 + Ag: no products of lower energy found

* * *

ZrS2 + Ir: no products of lower energy found

2 PaBr5 + Fe = FeBr2 + 2 PaBr4
Formation energies (kcal/mol): PaBr5 -214.0; Fe 0.0; FeBr2 -55.9; PaBr4 -195.6.
ΔE = 1×(-55.9) + 2×(-195.6) − 2×(-214.0) − 1×(0.0) ≈ -19 ± 6 kcal/mol

* * *

Y2Se3 + Dy2Se3: no products of lower energy found
Yb2O3 + Sr: no products of lower energy found
RbF + In: no products of lower energy found
3 SnF4 + 4 Y = 3 Sn + 4 YF3   -3200 ± 40 kJ/mol
NbF5 + NaF: no products of lower energy found
TiSe2 + SiSe2: no products of lower energy found
HoBr3 + 3 Li = Ho + 3 LiBr   -248 ± 13 kJ/mol
CrO3 + 3 Ba = Cr + 3 BaO   -1072 ± 13 kJ/mol